# RPt3, R = Ti, Zr and Hf, space group P6_3/mmc (No. 194) (computed, from a machine-learned potential, ±5 kJ/mol per atom)

compound  a (Å)  c (Å)  R–Pt distance (Å)  energy of formation (kJ/mol)
TiPt3     5.507  9.006  2.75               -327
ZrPt3     5.638  9.239  2.82               -408
HfPt3     5.622  9.196  2.81               -427

* * *

# ZRu3, Z = V, Nb and Ta, space group P6_3/mmc (No. 194) (±1.2 kcal/mol per atom)

compound  a (Å)  c (Å)  volume per formula unit (Å³)  formation energy from the elements (kcal/mol)
VRu3      5.403  4.244  53.6                          −11
NbRu3     5.523  4.367  57.7                          −12
TaRu3     5.528  4.362  57.7                          −17